# Relaxed crystal structure (computed, ±3 kJ/mol per atom)

### CCl3
Space group Pnma (No. 62), 32 atoms in the conventional cell
Cell: a = 11.129 Å, b = 9.957 Å, c = 6.272 Å
C ×4 at 0.8912 0.7500 0.7851; neighbours 1 C at 1.57 Å, 3 Cl at 1.76 Å
C ×4 at 0.8579 0.7500 0.0285; neighbours 1 C at 1.57 Å, 3 Cl at 1.76 Å
Cl ×8 at 0.7729 0.6055 0.0892; neighbours 1 C at 1.76 Å
Cl ×8 at 0.9759 0.6049 0.7257; neighbours 1 C at 1.76 Å
Cl ×4 at 0.9910 0.7500 0.1823; neighbours 1 C at 1.77 Å
Cl ×4 at 0.7590 0.7500 0.6308; neighbours 1 C at 1.76 Å
Volume 86.9 Å³ per formula unit, formation energy -111 kJ/mol